## Polymorphs of Al2Se3O12 (computed, from a machine-learned potential, ±11 kJ/mol)

a) P1, 243.8 Å³ per formula unit, energy above the lowest 346.3 kJ/mol; a = 8.191 Å, b = 8.582 Å, c = 8.880 Å, α = 66.5 °, β = 63.3 °, γ = 64.8 °
   Al: 4 to 6 O at 1.70–2.03 Å
   Se: 3 to 4 O at 1.59–1.75 Å
   O: 0 to 1 Se at 1.59–1.75 Å, 0 to 1 Al at 1.70–2.03 Å, 0 to 2 O at 1.21–1.32 Å
b) Pbcn, 212.2 Å³ per formula unit, energy above the lowest 32.2 kJ/mol; a = 11.638 Å, b = 8.554 Å, c = 8.525 Å
   Al: 6 O at 1.87–1.90 Å
   Se: 4 O at 1.61–1.63 Å
   O: 1 Se at 1.61–1.63 Å, 1 Al at 1.87–1.90 Å
c) Cc, 246.6 Å³ per formula unit, energy above the lowest 523.4 kJ/mol; a = 14.239 Å, b = 13.566 Å, c = 5.534 Å, β = 112.7 °
   Al: 4 to 6 O at 1.73–1.95 Å
   Se: 3 O at 1.59–2.02 Å
   O: 0 to 1 Se at 1.59–2.02 Å, 0 to 2 Al at 1.73–1.95 Å, 0 to 1 O at 1.21–1.45 Å
d) R-3, 217.8 Å³ per formula unit, energy above the lowest 0.0 kJ/mol; a = 8.260 Å, c = 22.122 Å
   Al: 6 O at 1.87 Å
   Se: 4 O at 1.61–1.63 Å
   O: 1 Se at 1.61–1.63 Å, 1 Al at 1.87 Å

---

## Polymorphs of Al2Si2O11 (±10 kJ/mol)

1) P1, 203.5 Å³ per formula unit, relative energy 208.9 kJ/mol; a = 5.633 Å, b = 6.347 Å, c = 6.502 Å, α = 90.9 °, β = 114.4 °, γ = 104.1 °
   Al: 4 to 5 O at 1.70–2.12 Å
   Si: 4 O at 1.56–1.72 Å
   O: 0 to 2 Si at 1.56–1.72 Å, 0 to 2 Al at 1.70–2.12 Å, 0 to 1 O at 1.20–1.47 Å

2) P1, 208.9 Å³ per formula unit, relative energy 162.8 kJ/mol; a = 5.131 Å, b = 5.231 Å, c = 9.144 Å, α = 76.7 °, β = 86.6 °, γ = 61.2 °
   Al: 6 O at 1.82–1.84 Å
   Si: 4 O at 1.60–1.67 Å
   O: 0 to 2 Al at 1.82–1.84 Å, 0 to 1 O at 1.48 Å, 0 to 2 Si at 1.60–1.67 Å

3) Cm, 217.4 Å³ per formula unit, relative energy 0.0 kJ/mol; a = 5.249 Å, b = 8.897 Å, c = 9.487 Å, β = 101.0 °
   Al: 5 O at 1.70–1.95 Å
   Si: 4 O at 1.61–1.63 Å
   O: 0 to 2 Al at 1.70–1.95 Å, 0 to 2 Si at 1.61–1.63 Å, 0 to 2 O at 1.27 Å

---

## Polymorphs of Al2Si2O7 (±7 kJ/mol)

1) P1, 141.2 Å³ per formula unit, relative energy 288.7 kJ/mol
   Al: 4 O at 1.71–1.88 Å
   Si: 4 to 5 O at 1.58–1.82 Å
   O: 0 to 2 Si at 1.58–1.82 Å, 0 to 2 Al at 1.71–1.88 Å
2) C2/c, 114.3 Å³ per formula unit, relative energy 0.0 kJ/mol
   Al: 5 O at 1.73–1.90 Å
   Si: 4 O at 1.58–1.65 Å
   O: 1 to 2 Si at 1.58–1.65 Å, 0 to 2 Al at 1.73–1.90 Å

---

## Polymorphs of Al2Te2Cl7 (±7 meV/atom)

A) P2_1/c, 320.3 Å³ per formula unit, relative energy 0 meV/atom; a = 9.014 Å, b = 10.958 Å, c = 12.969 Å, β = 90.3 °
   Al: 4 Cl at 2.10–2.26 Å
   Te: 2 Te at 2.68 Å
   Cl: 1 to 2 Al at 2.10–2.26 Å

B) P-1, 359.3 Å³ per formula unit, relative energy 119 meV/atom; a = 7.278 Å, b = 9.332 Å, c = 11.471 Å, α = 90.1 °, β = 107.0 °, γ = 104.5 °
   Al: 4 Cl at 2.09–2.27 Å
   Te: 1 Te at 2.51 Å
   Cl: 1 to 2 Al at 2.09–2.27 Å

---

## Polymorphs of Al2Te3 (±3 kJ/mol)

A) R3, 154.3 Å³ per formula unit, energy above the lowest 26.5 kJ/mol; a = 7.183 Å, c = 20.720 Å
   Al: 4 Te at 2.50–2.92 Å
   Te: 2 to 4 Al at 2.50–2.92 Å

B) P2_1/c, 161.2 Å³ per formula unit, energy above the lowest 0.0 kJ/mol; a = 7.154 Å, b = 12.770 Å, c = 14.120 Å, β = 90.1 °
   Al: 4 Te at 2.54–2.67 Å
   Te: 2 to 3 Al at 2.54–2.67 Å

C) Cc, 155.2 Å³ per formula unit, energy above the lowest 0.3 kJ/mol; a = 12.567 Å, b = 7.225 Å, c = 7.939 Å, β = 120.6 °
   Al: 4 Te at 2.53–2.66 Å
   Te: 2 to 3 Al at 2.53–2.66 Å

---

## Polymorphs of Al2TiO5 (±1.2 kcal/mol)

1) Cmc2_1, 80.7 Å³ per formula unit, relative energy 1.9 kcal/mol; a = 3.618 Å, b = 9.404 Å, c = 9.490 Å
   Ti (0.500, 0.127, 0.062): 6 O at 1.81–2.14 Å
   Al (0.500, 0.142, 0.431): 6 O at 1.82–2.16 Å
   Al (0.500, 0.191, 0.754): 6 O at 1.82–2.04 Å
   O (0.500, 0.058, 0.613): 1 Ti at 1.81 Å, 2 Al at 1.83–1.90 Å
   O (0.500, 0.044, 0.880): 2 Al at 1.82 Å, 1 Ti at 1.89 Å
   O (0.500, 0.246, 0.254): 3 Al at 1.91–1.94 Å, 1 Ti at 2.14 Å
   O (0.500, 0.317, 0.579): 2 Ti at 1.89 Å, 2 Al at 2.04–2.16 Å
   O (0.500, 0.308, 0.926): 3 Al at 1.87–1.97 Å, 1 Ti at 2.13 Å
2) Cmcm, 80.4 Å³ per formula unit, relative energy 0.0 kcal/mol; a = 3.586 Å, b = 9.318 Å, c = 9.627 Å
   Ti (0.500, 0.184, 0.250): 6 O at 1.82–2.13 Å
   Al (0.500, 0.141, 0.944): 6 O at 1.82–2.07 Å
   O (0.500, 0.312, 0.067): 3 Al at 1.85–1.99 Å, 1 Ti at 2.13 Å
   O (0.500, 0.045, 0.117): 1 Ti at 1.82 Å, 2 Al at 1.82–1.89 Å
   O (0.000, 0.263, 0.250): 2 Ti at 1.94 Å, 2 Al at 2.07 Å